## Relaxed crystal structures (computed, ±0.05 eV per atom)

### Na6Mg3ZrP4S2O24
Space group P1 (No. 1), 120 atoms in the conventional cell
Cell: a = 8.846 Å, b = 8.846 Å, c = 21.727 Å, α = 89.54 °, β = 89.65 °, γ = 60.21 °
Na: neighbours 6 to 9 O at 2.26–3.05 Å
Mg: neighbours 6 O at 1.94–2.31 Å
Zr: neighbours 6 O at 1.99–2.17 Å
P: neighbours 4 O at 1.49–1.59 Å
S: neighbours 4 O at 1.44–1.50 Å
O: neighbours 0 to 1 S at 1.44–1.50 Å, 0 to 1 Mg at 1.94–2.31 Å, 0 to 3 Na at 2.26–3.05 Å, 0 to 1 P at 1.49–1.59 Å, 0 to 1 Zr at 1.99–2.17 Å
Volume 491.9 Å³ per formula unit, formation energy −104.69 eV per formula unit

### MoWSe3S
Space group P3m1 (No. 156), 12 atoms in the conventional cell
Cell: a = 3.244 Å, c = 34.199 Å
Mo ×1 at 0.3333 0.6667 0.4656
Mo ×1 at 0.6667 0.3333 0.2829
W ×1 at 0.3333 0.6667 0.0990
W ×1 at 0.6667 0.3333 0.6554
Se ×1 at 0.3333 0.6667 0.7046
Se ×1 at 0.6667 0.3333 0.0498
Se ×1 at 0.6667 0.3333 0.4166
Se ×1 at 0.6667 0.3333 0.1482
Se ×1 at 0.6667 0.3333 0.5146
Se ×1 at 0.3333 0.6667 0.6061
S ×1 at 0.3333 0.6667 0.3278
S ×1 at 0.3333 0.6667 0.2381
Volume 155.8 Å³ per formula unit, formation energy −4.32 eV per formula unit

### TiCuSiAs
Space group P4/nmm (No. 129), 8 atoms in the conventional cell, origin choice 2
Cell: a = 3.535 Å, c = 9.266 Å
Ti ×2 at 0.7500 0.7500 0.7836
Cu ×2 at 0.2500 0.7500 0.5000
Si ×2 at 0.2500 0.7500 0.0000
As ×2 at 0.7500 0.7500 0.3081
Volume 57.9 Å³ per formula unit, formation energy −2.10 eV per formula unit

### Hf2N2O
Space group C2 (No. 5), 40 atoms in the conventional cell
Cell: a = 9.502 Å, b = 5.416 Å, c = 10.246 Å, β = 108.60 °
Hf ×4 at 0.2008 0.6206 0.5897
Hf ×4 at 0.7088 0.6180 0.0880
Hf ×4 at 0.9399 0.1112 0.3396
Hf ×4 at 0.9432 0.6228 0.8389
N ×4 at 0.1507 0.9860 0.5046
N ×4 at 0.1037 0.7780 0.7558
N ×4 at 0.6472 0.9770 0.0027
N ×4 at 0.2528 0.3345 0.7493
O ×4 at 0.9027 0.2831 0.7425
O ×2 at 0.0000 0.4413 0.5000
O ×2 at 0.0000 0.9326 0.0000
Volume 62.5 Å³ per formula unit, formation energy −11.62 eV per formula unit

### NaBaLaFeO6
Space group F-43m (No. 216), 40 atoms in the conventional cell
Cell: a = 8.332 Å
Ba ×4 at 0.5000 0.0000 0.0000
Na ×4 at 0.0000 0.0000 0.0000
La ×4 at 0.2500 0.2500 0.2500
Fe ×4 at 0.7500 0.7500 0.7500
O ×24 at 0.9713 0.7500 0.7500
Volume 144.6 Å³ per formula unit, formation energy −20.94 eV per formula unit

### MgIn2V2O8
Space group Amm2 (No. 38), 26 atoms in the conventional cell
Cell: a = 6.486 Å, b = 5.775 Å, c = 8.829 Å
Mg ×2 at 0.0000 0.5000 0.1576
V ×2 at 0.5000 0.5000 0.1445
V ×2 at 0.0000 0.5000 0.8400
In ×4 at 0.2524 0.5000 0.5005
O ×4 at 0.2199 0.5000 0.7401
O ×4 at 0.7317 0.5000 0.2583
O ×4 at 0.0000 0.7420 0.9941
O ×4 at 0.5000 0.2442 0.0297
Volume 165.4 Å³ per formula unit, formation energy −28.88 eV per formula unit